Relaxed crystal structures (calculated, from a machine-learned potential, ±0.7 kcal/mol per atom)

### MgNi2O4
Space group Pbcm (No. 57), 28 atoms in the conventional cell
Cell: a = 2.881 Å, b = 9.358 Å, c = 9.188 Å
Mg ×4; neighbours 8 O at 2.01–2.50 Å
Ni ×8; neighbours 6 O at 1.86–2.17 Å
O ×8; neighbours 3 Ni at 1.87–2.07 Å, 2 Mg at 2.20–2.23 Å
O ×4; neighbours 4 Ni at 1.90–2.17 Å, 2 Mg at 2.50 Å
O ×4; neighbours 2 Ni at 1.86 Å, 2 Mg at 2.01 Å
Volume 61.9 Å³ per formula unit, formation energy -255 kcal/mol

### Mg2Ni3O8
Space group C2/m (No. 12), 26 atoms in the conventional cell
Cell: a = 9.914 Å, b = 5.595 Å, c = 4.743 Å, β = 108.01 °
Mg ×4; neighbours 6 O at 2.02–2.33 Å
Ni ×2; neighbours 6 O at 1.86 Å
Ni ×4; neighbours 6 O at 1.83–1.89 Å
O ×4; neighbours 2 Ni at 1.83 Å, 1 Mg at 2.02 Å
O ×4; neighbours 3 Ni at 1.86–1.89 Å, 1 Mg at 2.33 Å
O ×8; neighbours 2 Ni at 1.85 Å, 2 Mg at 2.02–2.14 Å
Volume 125.1 Å³ per formula unit, formation energy -459 kcal/mol


MgNi2O4
Space group P-1 (No. 2), 14 atoms in the conventional cell
Cell: a = 2.813 Å, b = 7.231 Å, c = 7.879 Å, α = 64.86 °, β = 81.96 °, γ = 81.03 °
Mg ×2 at 0.3582 0.1088 0.6625
Ni ×2 at 0.6061 0.6214 0.7100
Ni ×2 at 0.1521 0.1801 0.0009
O ×2 at 0.8671 0.5528 0.1824
O ×2 at 0.4479 0.8012 0.8411
O ×2 at 0.1119 0.7743 0.5385
O ×2 at 0.7858 0.1093 0.8511
Volume 71.4 Å³ per formula unit, formation energy -236 kcal/mol

MgNi4O8
Space group Imm2 (No. 44), 26 atoms in the conventional cell
Cell: a = 5.588 Å, b = 5.627 Å, c = 8.336 Å
Mg ×2 at 0.5000 0.5000 0.8618
Ni ×4 at 0.7531 0.0000 0.7510
Ni ×4 at 0.0000 0.7529 0.9985
O ×4 at 0.0000 0.7787 0.7770
O ×4 at 0.2183 0.0000 0.9986
O ×4 at 0.0000 0.7214 0.2255
O ×4 at 0.2237 0.5000 0.0031
Volume 131.1 Å³ per formula unit, formation energy -371 kcal/mol

Mg2Ni2O5
Space group Pbam (No. 55), 18 atoms in the conventional cell
Cell: a = 4.911 Å, b = 10.330 Å, c = 3.545 Å
Mg ×4 at 0.7395 0.4025 0.0000
Ni ×4 at 0.7216 0.1355 0.5000
O ×2 at 0.0000 0.0000 0.5000
O ×4 at 0.6441 0.8103 0.5000
O ×4 at 0.8174 0.5980 0.0000
Volume 89.9 Å³ per formula unit, formation energy -342 kcal/mol